Relaxed crystal structures (calculated, from a machine-learned potential, ±0.05 eV per atom)

CsMg6La
Space group Amm2 (No. 38), 16 atoms in the conventional cell
Cell: a = 4.948 Å, b = 7.694 Å, c = 13.377 Å
Cs ×2 at 0.5000 0.0000 0.7133; neighbours 14 Mg at 3.58–4.74 Å, 3 La at 4.08–5.34 Å, 2 Cs at 4.95 Å
La ×2 at 0.5000 0.5000 0.6125; neighbours 12 Mg at 3.51–4.34 Å, 3 Cs at 4.08–5.34 Å, 2 La at 4.95 Å
Mg ×4 at 0.5000 0.3034 0.9164; neighbours 7 Mg at 3.02–3.40 Å, 2 La at 3.51–4.34 Å, 2 Cs at 3.58–4.25 Å
Mg ×4 at 0.0000 0.8016 0.5462; neighbours 4 Mg at 2.85–3.05 Å, 2 La at 3.51 Å, 2 Cs at 3.67 Å
Mg ×2 at 0.0000 0.5000 0.8060; neighbours 4 Mg at 3.25 Å, 2 La at 3.58 Å, 4 Cs at 4.74 Å
Mg ×2 at 0.0000 0.0000 0.9230; neighbours 6 Mg at 2.85–3.40 Å, 2 La at 3.54 Å, 2 Cs at 3.74 Å
Volume 254.7 Å³ per formula unit, formation energy 1.59 eV per formula unit

CsMg6La
Space group Cm (No. 8), 16 atoms in the conventional cell
Cell: a = 11.858 Å, b = 7.464 Å, c = 5.538 Å, β = 99.36 °
Cs ×2 at 0.3730 0.0000 0.4498; neighbours 12 Mg at 3.50–4.03 Å, 6 La at 3.61–5.41 Å, 2 Cs at 5.54 Å
La ×2 at 0.1070 0.0000 0.0265; neighbours 12 Mg at 3.33–3.75 Å, 6 Cs at 3.61–5.41 Å
Mg ×4 at 0.3536 0.7027 0.9505; neighbours 5 Mg at 3.03–3.32 Å, 2 La at 3.33–3.75 Å, 2 Cs at 3.52–3.59 Å
Mg ×2 at 0.6161 0.0000 0.0494; neighbours 6 Mg at 3.21–3.32 Å, 2 La at 3.74 Å, 2 Cs at 3.91–4.03 Å
Mg ×4 at 0.6365 0.7792 0.5521; neighbours 5 Mg at 3.11–3.30 Å, 2 La at 3.42–3.55 Å, 2 Cs at 3.50–3.61 Å
Mg ×2 at 0.9225 0.0000 0.4691; neighbours 6 Mg at 3.23–3.28 Å, 2 La at 3.48–3.54 Å, 2 Cs at 3.78 Å
Volume 241.8 Å³ per formula unit, formation energy 1.21 eV per formula unit

CsMgLaNb2O7
Space group Pm (No. 6), 12 atoms in the conventional cell
Cell: a = 3.914 Å, b = 3.938 Å, c = 13.676 Å, β = 90.34 °
Cs ×1 at 0.9917 0.0000 0.6099; neighbours 8 O at 3.00–3.89 Å
La ×1 at 1.0000 0.0000 0.9826; neighbours 12 O at 2.63–2.78 Å
Mg ×1 at 0.0077 0.5000 0.3355; neighbours 2 O at 2.12 Å
Nb ×1 at 0.5032 0.5000 0.1379; neighbours 6 O at 1.88–2.09 Å
Nb ×1 at 0.4968 0.5000 0.8248; neighbours 6 O at 1.80–2.19 Å
O ×1 at 0.4940 0.5000 0.6932; neighbours 1 Nb at 1.80 Å, 4 Cs at 3.00 Å
O ×1 at 0.0029 0.5000 0.1203; neighbours 2 Nb at 1.97 Å, 2 La at 2.72 Å
O ×1 at 0.5026 0.0000 0.1108; neighbours 2 Nb at 2.00 Å, 2 La at 2.63 Å
O ×1 at 0.9974 0.5000 0.8549; neighbours 2 Nb at 2.00 Å, 2 La at 2.63 Å, 2 Cs at 3.89 Å
O ×1 at 0.4974 0.0000 0.8528; neighbours 2 Nb at 2.01 Å, 2 La at 2.64 Å, 2 Cs at 3.85 Å
O ×1 at 0.5062 0.5000 0.2754; neighbours 1 Nb at 1.88 Å, 2 Mg at 2.12 Å
O ×1 at 0.5001 0.5000 0.9852; neighbours 2 Nb at 2.09–2.19 Å, 4 La at 2.78 Å
Volume 210.8 Å³ per formula unit, formation energy -33.35 eV per formula unit

CsMg6LaO8
Space group P1 (No. 1), 16 atoms in the conventional cell
Cell: a = 4.276 Å, b = 4.276 Å, c = 11.458 Å, α = 90.50 °, β = 90.90 °, γ = 90.00 °
Cs ×1 at 0.4817 0.4898 0.9319; neighbours 6 O at 2.95–3.98 Å
La ×1 at 0.9876 0.9931 0.0695; neighbours 5 O at 2.19–2.58 Å
Mg ×1 at 0.0042 0.0023 0.4714; neighbours 6 O at 2.02–2.47 Å
Mg ×1 at 0.5042 0.5023 0.4780; neighbours 6 O at 1.94–2.23 Å
Mg ×1 at 0.5122 0.0061 0.6586; neighbours 5 O at 1.97–2.16 Å
Mg ×1 at 0.4964 0.9979 0.2878; neighbours 6 O at 2.04–2.28 Å
Mg ×1 at 0.0109 0.5068 0.6586; neighbours 5 O at 1.97–2.16 Å
Mg ×1 at 0.9962 0.4980 0.2878; neighbours 6 O at 2.04–2.28 Å
O ×1 at 0.0134 0.0075 0.6870; neighbours 5 Mg at 2.16–2.47 Å, 1 Cs at 3.98 Å
O ×1 at 0.9967 0.9982 0.2948; neighbours 5 Mg at 2.02–2.14 Å, 1 La at 2.58 Å
O ×1 at 0.5127 0.5071 0.6729; neighbours 5 Mg at 2.14–2.23 Å, 1 Cs at 2.97 Å
O ×1 at 0.4972 0.4984 0.3087; neighbours 5 Mg at 1.94–2.15 Å
O ×1 at 0.4891 0.9933 0.1097; neighbours 1 Mg at 2.04 Å, 2 La at 2.19 Å, 2 Cs at 2.95 Å
O ×1 at 0.5048 0.0026 0.4868; neighbours 6 Mg at 1.97–2.28 Å
O ×1 at 0.9880 0.4939 0.1096; neighbours 1 Mg at 2.04 Å, 2 La at 2.19 Å, 2 Cs at 2.95 Å
O ×1 at 0.0047 0.5027 0.4868; neighbours 6 Mg at 1.97–2.28 Å
Volume 209.5 Å³ per formula unit, formation energy -44.13 eV per formula unit

CsMg14LaO16
Space group Amm2 (No. 38), 64 atoms in the conventional cell
Cell: a = 3.988 Å, b = 13.666 Å, c = 13.306 Å
Cs ×2 at 0.5000 0.0000 0.5202; neighbours 12 O at 2.61–3.97 Å
La ×2 at 0.5000 0.0000 0.0326; neighbours 8 O at 2.34–2.84 Å
Mg ×4 at 0.5000 0.2535 0.2597; neighbours 6 O at 1.99–2.28 Å
Mg ×4 at 0.0000 0.3627 0.3858; neighbours 5 O at 2.01–2.30 Å
Mg ×4 at 0.0000 0.6459 0.6437; neighbours 5 O at 2.00–2.43 Å
Mg ×4 at 0.0000 0.1357 0.6615; neighbours 4 O at 2.01 Å
Mg ×4 at 0.0000 0.8528 0.3756; neighbours 5 O at 2.00–2.13 Å
Mg ×4 at 0.5000 0.2424 0.5157; neighbours 5 O at 2.01–2.37 Å
Mg ×2 at 0.5000 0.0000 0.3041; neighbours 4 O at 2.15–2.18 Å
Mg ×2 at 0.5000 0.0000 0.7802; neighbours 4 O at 2.09–2.15 Å
O ×4 at 0.5000 0.3488 0.6240; neighbours 4 Mg at 2.01–2.28 Å, 1 La at 2.40 Å
O ×4 at 0.5000 0.1476 0.3666; neighbours 5 Mg at 2.00–2.37 Å, 1 Cs at 2.87 Å
O ×4 at 0.5000 0.1287 0.8648; neighbours 4 Mg at 2.02–2.13 Å, 1 La at 2.84 Å
O ×4 at 0.5000 0.8495 0.6414; neighbours 4 Mg at 2.02–2.09 Å, 1 Cs at 2.61 Å
O ×4 at 0.0000 0.2497 0.4963; neighbours 5 Mg at 2.01–2.43 Å, 2 Cs at 3.97 Å
O ×2 at 0.0000 0.0000 0.1536; neighbours 2 Mg at 2.00 Å, 2 La at 2.56 Å
O ×2 at 0.0000 0.0000 0.7199; neighbours 4 Mg at 2.01–2.15 Å, 2 Cs at 3.32 Å
O ×2 at 0.0000 0.0000 0.9399; neighbours 2 Mg at 2.01 Å, 2 La at 2.34 Å
O ×4 at 0.0000 0.2498 0.2576; neighbours 6 Mg at 1.99–2.30 Å
O ×2 at 0.0000 0.0000 0.3636; neighbours 4 Mg at 2.02–2.15 Å, 2 Cs at 2.88 Å
Volume 362.6 Å³ per formula unit, formation energy -89.92 eV per formula unit

CsLaMo2O8
Space group C2/c (No. 15), 48 atoms in the conventional cell
Cell: a = 10.891 Å, b = 10.773 Å, c = 7.852 Å, β = 130.77 °
Cs ×4 at 0.0000 0.1928 0.7500; neighbours 14 O at 2.95–3.98 Å
La ×4 at 0.0000 0.7706 0.7500; neighbours 8 O at 2.41–2.69 Å
Mo ×8 at 0.8115 0.5009 0.7672; neighbours 6 O at 1.74–2.48 Å
O ×8 at 0.8175 0.4299 0.5742; neighbours 2 Mo at 1.74–2.48 Å, 2 Cs at 2.95–2.97 Å
O ×8 at 0.2618 0.6554 0.8592; neighbours 1 Mo at 1.83 Å, 2 La at 2.53–2.69 Å, 2 Cs at 3.25–3.98 Å
O ×8 at 0.0267 0.6038 0.9761; neighbours 2 Mo at 1.95–2.10 Å, 1 La at 2.41 Å, 1 Cs at 3.21 Å
O ×8 at 0.6378 0.4311 0.7011; neighbours 1 Mo at 1.77 Å, 1 La at 2.48 Å, 2 Cs at 3.10–3.33 Å
Volume 174.4 Å³ per formula unit, formation energy -30.77 eV per formula unit

Cs4LaN8O24
Space group P2_1/c (No. 14), 74 atoms in the conventional cell
Cell: a = 7.712 Å, b = 13.098 Å, c = 11.246 Å, β = 94.55 °
Cs ×4 at 0.9765 0.6624 0.6075; neighbours 14 O at 3.01–3.92 Å
Cs ×4 at 0.4844 0.4046 0.7709; neighbours 15 O at 3.11–4.06 Å
La ×2 at 0.0000 0.5000 0.0000; neighbours 12 O at 2.63–2.67 Å
N ×4 at 0.2178 0.6707 0.9080; neighbours 3 O at 1.22–1.27 Å
N ×4 at 0.9913 0.5739 0.2558; neighbours 3 O at 1.22–1.27 Å
N ×4 at 0.7090 0.6347 0.8916; neighbours 3 O at 1.22–1.27 Å
N ×4 at 0.4993 0.1375 0.9385; neighbours 3 O at 1.21–1.31 Å
O ×4 at 0.2040 0.6610 0.0192; neighbours 1 N at 1.27 Å, 1 La at 2.63 Å, 2 Cs at 3.11–3.34 Å
O ×4 at 0.8101 0.0911 0.6546; neighbours 1 N at 1.27 Å, 1 La at 2.64 Å, 2 Cs at 3.17–3.48 Å
O ×4 at 0.2497 0.7528 0.8636; neighbours 1 N at 1.22 Å, 3 Cs at 3.31–3.76 Å
O ×4 at 0.0980 0.3817 0.8281; neighbours 1 N at 1.27 Å, 1 La at 2.63 Å, 2 Cs at 3.03–3.11 Å
O ×4 at 0.1211 0.5230 0.2276; neighbours 1 N at 1.26 Å, 1 La at 2.67 Å, 2 Cs at 3.18 Å
O ×4 at 0.9502 0.9228 0.8583; neighbours 1 N at 1.22 Å, 3 Cs at 3.01–3.55 Å
O ×4 at 0.1363 0.3318 0.0969; neighbours 1 N at 1.27 Å, 1 La at 2.64 Å, 2 Cs at 3.26–3.50 Å
O ×4 at 0.6756 0.9418 0.4552; neighbours 1 N at 1.27 Å, 1 La at 2.63 Å, 2 Cs at 3.17–3.44 Å
O ×4 at 0.4008 0.1721 0.6792; neighbours 1 N at 1.22 Å, 3 Cs at 3.26–3.92 Å
O ×4 at 0.6324 0.1175 0.8927; neighbours 1 N at 1.21 Å, 2 Cs at 3.07–3.42 Å
O ×4 at 0.4143 0.4349 0.4897; neighbours 1 N at 1.31 Å, 3 Cs at 3.19–3.74 Å
O ×4 at 0.4308 0.2223 0.9408; neighbours 1 N at 1.23 Å, 3 Cs at 3.11–4.06 Å
Volume 566.2 Å³ per formula unit, formation energy -34.97 eV per formula unit

Cs3LaO3
Space group C2/m (No. 12), 28 atoms in the conventional cell
Cell: a = 8.047 Å, b = 12.820 Å, c = 7.683 Å, β = 98.84 °
Cs ×4 at 0.3527 0.0000 0.6432; neighbours 5 O at 2.74–3.38 Å
Cs ×4 at 0.5000 0.2911 0.5000; neighbours 6 O at 2.85–3.79 Å
Cs ×4 at 0.5000 0.2433 0.0000; neighbours 6 O at 3.00–3.63 Å
La ×4 at 0.1852 0.0000 0.1555; neighbours 4 O at 2.23–2.34 Å
O ×4 at 0.1040 0.0000 0.8498; neighbours 2 La at 2.32–2.34 Å, 5 Cs at 2.74–3.79 Å
O ×8 at 0.3196 0.8579 0.2690; neighbours 1 La at 2.23 Å, 6 Cs at 2.85–3.45 Å
Volume 195.8 Å³ per formula unit, formation energy -14.41 eV per formula unit

Relaxed crystal structures (±0.03 eV/atom)

### CsLaO2
Space group P6_3/mmc (No. 194), 8 atoms in the conventional cell
Cell: a = 3.748 Å, c = 13.660 Å
Cs ×2; neighbours 6 O at 3.11 Å
La ×2; neighbours 6 O at 2.46 Å
O ×4; neighbours 3 La at 2.46 Å, 3 Cs at 3.11 Å
Volume 83.1 Å³ per formula unit, formation energy -2.857 eV/atom

### CsLaS2O12
Space group P2_1/c (No. 14), 64 atoms in the conventional cell
Cell: a = 6.687 Å, b = 17.096 Å, c = 8.804 Å, β = 96.34 °
Cs ×4; neighbours 14 O at 3.01–3.77 Å
La ×4; neighbours 10 O at 2.43–2.88 Å
S ×4; neighbours 4 O at 1.47–1.49 Å
S ×4; neighbours 4 O at 1.45–1.50 Å
O ×4; neighbours 1 S at 1.47 Å, 1 La at 2.52 Å, 2 Cs at 3.17–3.51 Å
O ×4; neighbours 1 S at 1.47 Å, 1 La at 2.55 Å
O ×4; neighbours 1 S at 1.47 Å, 1 La at 2.50 Å, 1 Cs at 3.24 Å
O ×4; neighbours 1 S at 1.49 Å, 2 La at 2.71–2.78 Å, 1 Cs at 3.77 Å
O ×4; neighbours 1 S at 1.49 Å, 1 La at 2.56 Å, 2 Cs at 3.08–3.47 Å
O ×4; neighbours 1 S at 1.47 Å, 1 La at 2.43 Å, 2 Cs at 3.56–3.75 Å
O ×4; neighbours 1 S at 1.45 Å, 1 Cs at 3.20 Å
O ×4; neighbours 1 S at 1.50 Å, 1 La at 2.48 Å, 2 Cs at 3.01–3.03 Å
O ×4; neighbours 1 O at 1.26 Å, 1 Cs at 3.46 Å
O ×4; neighbours 1 La at 2.79 Å, 1 Cs at 3.08 Å
O ×4; neighbours 1 O at 1.27 Å, 1 La at 2.88 Å
O ×4; neighbours 2 O at 1.26–1.27 Å, 1 Cs at 3.41 Å
Volume 250.1 Å³ per formula unit, formation energy -1.510 eV/atom